Crystal structures (calculated, ±1.2 kcal/mol per atom)

### CH3Cl2NO2S
Space group Pnma (No. 62), 40 atoms in the conventional cell
Cell: a = 6.050 Å, b = 9.194 Å, c = 9.593 Å
H ×8 at 0.8760 0.8484 0.5668; neighbours 1 C at 1.09 Å
H ×4 at 0.2481 0.7500 0.0726; neighbours 1 C at 1.09 Å
C ×4 at 0.6185 0.2500 0.0038; neighbours 3 H at 1.09 Å, 1 S at 1.75 Å
S ×4 at 0.6258 0.7500 0.0943; neighbours 2 O at 1.43 Å, 1 N at 1.73 Å, 1 C at 1.75 Å
N ×4 at 0.8424 0.7500 0.9773; neighbours 1 S at 1.73 Å, 2 Cl at 1.73 Å
Cl ×8 at 0.6647 0.4035 0.3723; neighbours 1 N at 1.73 Å
O ×8 at 0.8499 0.3844 0.6669; neighbours 1 S at 1.43 Å
Volume 133.4 Å³ per formula unit, formation energy -69 kcal/mol

### Hg4P2O7
Space group P2/c (No. 13), 26 atoms in the conventional cell
Cell: a = 9.169 Å, b = 4.840 Å, c = 12.154 Å, β = 129.34 °
Hg ×4 at 0.9448 0.4390 0.6245; neighbours 3 O at 2.21–2.51 Å, 1 Hg at 2.53 Å
Hg ×4 at 0.4199 0.6741 0.9009; neighbours 2 O at 2.09–2.57 Å, 1 Hg at 2.51 Å
P ×4 at 0.7070 0.1021 0.8570; neighbours 4 O at 1.50–1.62 Å
O ×4 at 0.1624 0.3515 0.5761; neighbours 1 P at 1.52 Å, 2 Hg at 2.21–2.45 Å
O ×2 at 0.5000 0.2418 0.7500; neighbours 2 P at 1.62 Å
O ×4 at 0.7089 0.9249 0.9597; neighbours 1 P at 1.50 Å, 2 Hg at 2.51–2.57 Å
O ×4 at 0.7448 0.9530 0.7670; neighbours 1 P at 1.52 Å, 1 Hg at 2.09 Å
Volume 208.5 Å³ per formula unit, formation energy -470 kcal/mol

### NaCa2GeO4F
Space group P1 (No. 1), 36 atoms in the conventional cell
Cell: a = 5.380 Å, b = 7.283 Å, c = 12.661 Å, α = 89.90 °, β = 89.77 °, γ = 89.92 °
Na ×1 at 0.2303 0.7645 0.5795; neighbours 4 O at 2.27–2.51 Å, 2 F at 2.62–2.75 Å
Na ×1 at 0.2329 0.0018 0.3357; neighbours 4 O at 2.28–2.48 Å, 2 F at 2.50 Å
Na ×1 at 0.7355 0.4961 0.1729; neighbours 5 O at 2.34–3.03 Å, 2 F at 2.45 Å
Na ×1 at 0.7707 0.9968 0.6599; neighbours 5 O at 2.29–3.05 Å, 2 F at 2.64–2.66 Å
Ca ×1 at 0.2322 0.4912 0.3286; neighbours 5 O at 2.23–3.15 Å, 2 F at 2.42–2.47 Å
Ca ×1 at 0.2668 0.9830 0.8198; neighbours 5 O at 2.21–3.13 Å, 2 F at 2.35 Å
Ca ×1 at 0.2655 0.5051 0.8268; neighbours 5 O at 2.25–3.08 Å, 2 F at 2.33 Å
Ca ×1 at 0.2706 0.2546 0.0954; neighbours 5 O at 2.28–3.14 Å, 2 F at 2.31–2.43 Å
Ca ×1 at 0.7293 0.7483 0.9120; neighbours 5 O at 2.27–3.12 Å, 2 F at 2.28–2.40 Å
Ca ×1 at 0.7330 0.0109 0.1779; neighbours 4 O at 2.25–2.36 Å, 2 F at 2.37–2.40 Å
Ca ×1 at 0.7707 0.5246 0.6641; neighbours 4 O at 2.21–2.46 Å, 2 F at 2.38–2.44 Å
Ca ×1 at 0.7705 0.2439 0.4085; neighbours 4 O at 2.29–2.34 Å, 2 F at 2.38–2.49 Å
Ge ×1 at 0.2020 0.7528 0.0838; neighbours 4 O at 1.74–1.77 Å
Ge ×1 at 0.2965 0.2548 0.5839; neighbours 4 O at 1.74–1.77 Å
Ge ×1 at 0.7005 0.7463 0.4170; neighbours 4 O at 1.74–1.76 Å
Ge ×1 at 0.7954 0.2428 0.9181; neighbours 4 O at 1.74–1.79 Å
O ×1 at 0.1277 0.2435 0.9184; neighbours 1 Ge at 1.79 Å, 3 Ca at 2.35–2.39 Å
O ×1 at 0.1915 0.2581 0.4532; neighbours 1 Ge at 1.75 Å, 2 Ca at 2.33 Å, 1 Na at 2.40 Å
O ×1 at 0.2105 0.0579 0.6524; neighbours 1 Ge at 1.74 Å, 1 Ca at 2.21 Å, 3 Na at 2.33–3.05 Å
O ×1 at 0.1924 0.4473 0.6554; neighbours 1 Ge at 1.76 Å, 2 Ca at 2.25–2.34 Å, 1 Na at 2.51 Å
O ×1 at 0.3102 0.9515 0.1446; neighbours 1 Ge at 1.74 Å, 2 Ca at 2.30–2.36 Å, 1 Na at 2.48 Å
O ×1 at 0.2908 0.5533 0.1490; neighbours 1 Ge at 1.74 Å, 2 Ca at 2.28–2.34 Å, 2 Na at 2.45–3.03 Å
O ×1 at 0.3016 0.7438 0.9509; neighbours 1 Ge at 1.77 Å, 4 Ca at 2.35–3.12 Å
O ×1 at 0.3756 0.7385 0.4113; neighbours 1 Ge at 1.75 Å, 1 Ca at 2.23 Å, 2 Na at 2.27 Å
O ×1 at 0.6249 0.2697 0.5780; neighbours 1 Ge at 1.77 Å, 2 Ca at 2.29 Å, 1 Na at 2.37 Å
O ×1 at 0.6979 0.2453 0.0494; neighbours 1 Ge at 1.74 Å, 3 Ca at 2.36–3.14 Å, 1 Na at 2.42 Å
O ×1 at 0.7012 0.4424 0.8508; neighbours 1 Ge at 1.76 Å, 4 Ca at 2.37–3.08 Å
O ×1 at 0.6951 0.0465 0.8524; neighbours 1 Ge at 1.74 Å, 3 Ca at 2.31–3.13 Å, 1 Na at 2.50 Å
O ×1 at 0.7969 0.9453 0.3497; neighbours 1 Ge at 1.76 Å, 2 Ca at 2.25–2.30 Å, 1 Na at 2.39 Å
O ×1 at 0.8096 0.5476 0.3520; neighbours 1 Ge at 1.76 Å, 3 Ca at 2.33–3.15 Å, 1 Na at 2.34 Å
O ×1 at 0.7959 0.7514 0.5478; neighbours 1 Ge at 1.74 Å, 1 Ca at 2.21 Å, 2 Na at 2.29–2.37 Å
O ×1 at 0.8743 0.7647 0.0797; neighbours 1 Ge at 1.77 Å, 2 Ca at 2.27–2.31 Å, 1 Na at 2.40 Å
F ×1 at 0.0003 0.7403 0.7735; neighbours 4 Ca at 2.28–2.44 Å, 2 Na at 2.66–2.75 Å
F ×1 at 0.4990 0.2513 0.2606; neighbours 4 Ca at 2.38–2.43 Å, 2 Na at 2.45–2.50 Å
F ×1 at 0.5014 0.7378 0.7500; neighbours 4 Ca at 2.33–2.40 Å, 2 Na at 2.62–2.64 Å
F ×1 at 0.0003 0.2463 0.2374; neighbours 4 Ca at 2.31–2.49 Å, 2 Na at 2.45–2.51 Å
Volume 124.0 Å³ per formula unit, formation energy -607 kcal/mol

### Mg5As
Space group Cm (No. 8), 12 atoms in the conventional cell
Cell: a = 10.470 Å, b = 3.836 Å, c = 6.757 Å, β = 98.34 °
Mg ×2 at 0.1669 0.5000 0.8747; neighbours 9 Mg at 3.02–3.41 Å
Mg ×2 at 0.3444 0.0000 0.6999; neighbours 1 As at 2.74 Å, 10 Mg at 3.03–3.41 Å
Mg ×2 at 0.0447 0.0000 0.5520; neighbours 2 As at 2.69 Å, 9 Mg at 3.04–3.52 Å
Mg ×2 at 0.2203 0.5000 0.3258; neighbours 3 As at 2.81–3.18 Å, 9 Mg at 3.02–3.52 Å
Mg ×2 at 0.4742 0.5000 0.0556; neighbours 2 As at 2.77 Å, 9 Mg at 3.16–3.50 Å
As ×2 at 0.4164 0.0000 0.3252; neighbours 8 Mg at 2.69–3.18 Å
Volume 134.2 Å³ per formula unit, formation energy -18 kcal/mol

### ZrTi2Ni9
Space group R-3m (No. 166), 36 atoms in the conventional cell
Cell: a = 5.157 Å, c = 18.883 Å
Zr ×3 at 0.3333 0.6667 0.6667; neighbours 12 Ni at 2.58–2.63 Å, 8 Ti at 3.68–4.14 Å
Ti ×6 at 0.6667 0.3333 0.5525; neighbours 12 Ni at 2.55–2.62 Å, 3 Ti at 3.58 Å, 4 Zr at 3.68–4.14 Å
Ni ×9 at 0.6667 0.8333 0.3333; neighbours 8 Ni at 2.57 Å, 2 Zr at 2.58 Å, 2 Ti at 2.62 Å
Ni ×18 at 0.8409 0.1591 0.4454; neighbours 8 Ni at 2.46–2.69 Å, 3 Ti at 2.55–2.58 Å, 1 Zr at 2.63 Å
Volume 144.9 Å³ per formula unit, formation energy -124 kcal/mol

### FeSb2S4
Space group Pnma (No. 62), 28 atoms in the conventional cell
Cell: a = 11.186 Å, b = 3.619 Å, c = 13.585 Å
Fe ×4 at 0.3284 0.7500 0.3420; neighbours 6 S at 2.26–2.38 Å
Sb ×4 at 0.1471 0.7500 0.0764; neighbours 3 S at 2.53–2.55 Å
Sb ×4 at 0.0358 0.2500 0.3858; neighbours 3 S at 2.45–2.51 Å
S ×4 at 0.2130 0.2500 0.2800; neighbours 2 Fe at 2.38 Å, 1 Sb at 2.45 Å
S ×4 at 0.4109 0.7500 0.1903; neighbours 1 Fe at 2.26 Å, 2 Sb at 2.51 Å
S ×4 at 0.2302 0.7500 0.4907; neighbours 1 Fe at 2.30 Å, 2 Sb at 2.55 Å
S ×4 at 0.4406 0.2500 0.4044; neighbours 2 Fe at 2.36 Å, 1 Sb at 2.53 Å
Volume 137.5 Å³ per formula unit, formation energy -47 kcal/mol

### Ba2Y7Cl25
Space group P2_1/c (No. 14), 68 atoms in the conventional cell
Cell: a = 7.204 Å, b = 8.527 Å, c = 35.533 Å, β = 100.82 °
Ba ×4 at 0.7431 0.7607 0.7261; neighbours 6 Cl at 2.99–3.26 Å
Y ×4 at 0.1719 0.0844 0.1644; neighbours 6 Cl at 2.56–2.66 Å
Y ×4 at 0.9498 0.3123 0.9385; neighbours 6 Cl at 2.60–2.72 Å
Y ×2 at 0.5000 0.5000 0.5000; neighbours 6 Cl at 2.59–2.65 Å
Y ×4 at 0.6089 0.1531 0.6086; neighbours 6 Cl at 2.56–2.65 Å
Cl ×4 at 0.5026 0.7643 0.4641; neighbours 2 Y at 2.59–2.65 Å
Cl ×2 at 0.0000 0.5000 0.0000; neighbours 2 Y at 2.68 Å
Cl ×4 at 0.9161 0.1949 0.8665; neighbours 2 Y at 2.65–2.72 Å
Cl ×4 at 0.7313 0.0419 0.6755; neighbours 1 Y at 2.56 Å, 1 Ba at 2.99 Å
Cl ×4 at 0.2445 0.3570 0.1940; neighbours 1 Y at 2.56 Å, 1 Ba at 3.00 Å
Cl ×4 at 0.0646 0.5543 0.2867; neighbours 1 Y at 2.66 Å, 2 Ba at 3.09–3.26 Å
Cl ×4 at 0.2715 0.0931 0.4238; neighbours 2 Y at 2.60–2.62 Å
Cl ×4 at 0.8523 0.9328 0.0325; neighbours 2 Y at 2.63–2.65 Å
Cl ×4 at 0.7282 0.5243 0.9000; neighbours 2 Y at 2.62 Å
Cl ×4 at 0.3485 0.6545 0.5513; neighbours 2 Y at 2.62–2.65 Å
Cl ×4 at 0.9250 0.1968 0.1070; neighbours 2 Y at 2.62 Å
Cl ×4 at 0.5965 0.0376 0.7758; neighbours 1 Y at 2.66 Å, 2 Ba at 3.09–3.24 Å
Cl ×4 at 0.4737 0.4153 0.6321; neighbours 2 Y at 2.64 Å
Volume 1071.9 Å³ per formula unit, formation energy -2063 kcal/mol

### Ba2MgYbNbO6
Space group R3m (No. 160), 33 atoms in the conventional cell
Cell: a = 5.921 Å, c = 17.906 Å
Ba ×3 at 0.0000 0.0000 0.3023; neighbours 9 O at 2.53–3.04 Å
Ba ×3 at 0.6667 0.3333 0.0525; neighbours 9 O at 2.79–2.97 Å
Yb ×3 at 0.3333 0.6667 0.1685; neighbours 6 O at 2.45–2.58 Å
Mg ×3 at 0.0000 0.0000 0.1281; neighbours 3 O at 1.93 Å
Nb ×3 at 0.6667 0.3333 0.3123; neighbours 6 O at 1.88–2.24 Å
O ×9 at 0.5035 0.0070 0.2644; neighbours 1 Nb at 1.88 Å, 1 Yb at 2.45 Å, 3 Ba at 2.79–3.04 Å
O ×9 at 0.1554 0.8446 0.0668; neighbours 1 Mg at 1.93 Å, 1 Nb at 2.24 Å, 3 Ba at 2.53–2.97 Å, 1 Yb at 2.58 Å
Volume 181.2 Å³ per formula unit, formation energy -702 kcal/mol

---

Crystal structure (±0.03 eV per atom)

CuO
Space group P4_2/nmc (No. 137), 32 atoms in the conventional cell, origin choice 2
Cell: a = 5.638 Å, c = 12.521 Å
Cu ×8 at 0.4940 0.2500 0.5048
Cu ×8 at 0.4972 0.2500 0.8458
O ×8 at 0.5353 0.7500 0.6407
O ×8 at 0.5339 0.2500 0.6504
Volume 24.9 Å³ per formula unit, formation energy -0.95 eV per formula unit